## Relaxed crystal structures (computed, ±5 kJ/mol per atom)

### ZnMnP2O7
Space group P-1 (No. 2), 22 atoms in the conventional cell
Cell: a = 6.279 Å, b = 6.582 Å, c = 6.763 Å, α = 79.35 °, β = 63.48 °, γ = 80.23 °
Mn ×2 at 0.8839 0.3190 0.2364
Zn ×2 at 0.7011 0.1619 0.8692
P ×2 at 0.7634 0.8314 0.2437
P ×2 at 0.3602 0.3721 0.3031
O ×2 at 0.4138 0.2407 0.5067
O ×2 at 0.9327 0.9752 0.2406
O ×2 at 0.7246 0.4072 0.6352
O ×2 at 0.3877 0.6463 0.8847
O ×2 at 0.4050 0.0638 0.8593
O ×2 at 0.0916 0.3590 0.8609
O ×2 at 0.8117 0.7393 0.7221
Volume 122.3 Å³ per formula unit, formation energy -2560 kJ/mol

---

### CaOsN2
Space group P2_1/c (No. 14), 64 atoms in the conventional cell
Cell: a = 4.957 Å, b = 10.492 Å, c = 16.497 Å, β = 92.81 °
Ca ×4 at 0.2408 0.9909 0.4403
Ca ×4 at 0.7424 0.4875 0.5674
Ca ×4 at 0.1771 0.7426 0.3132
Ca ×4 at 0.6341 0.7908 0.6856
Os ×4 at 0.2546 0.9650 0.1890
Os ×4 at 0.7406 0.5402 0.8183
Os ×4 at 0.1122 0.7281 0.0540
Os ×4 at 0.6994 0.7707 0.9440
N ×4 at 0.3759 0.5337 0.2853
N ×4 at 0.8713 0.0061 0.7024
N ×4 at 0.3220 0.7618 0.4559
N ×4 at 0.7574 0.7082 0.5624
N ×4 at 0.3016 0.5661 0.0887
N ×4 at 0.7761 0.9415 0.9102
N ×4 at 0.1761 0.7896 0.1706
N ×4 at 0.6880 0.7162 0.8220
Volume 53.6 Å³ per formula unit, formation energy -9 kJ/mol

---

### Li2V4OF12
Space group P1 (No. 1), 19 atoms in the conventional cell
Cell: a = 3.863 Å, b = 8.042 Å, c = 8.475 Å, α = 79.03 °, β = 88.60 °, γ = 76.18 °
Li ×1 at 0.0428 0.4331 0.2683
Li ×1 at 0.9918 0.5556 0.7320
V ×1 at 0.0807 0.8298 0.3599
V ×1 at 0.8855 0.1896 0.0053
V ×1 at 0.1086 0.7983 0.0124
V ×1 at 0.9116 0.1861 0.6226
O ×1 at 0.0109 0.9709 0.1444
F ×1 at 0.9867 0.0239 0.4802
F ×1 at 0.5796 0.8273 0.3612
F ×1 at 0.1766 0.6380 0.2261
F ×1 at 0.7935 0.3493 0.1395
F ×1 at 0.3850 0.1989 0.9906
F ×1 at 0.1407 0.6659 0.5523
F ×1 at 0.8555 0.3786 0.4615
F ×1 at 0.6080 0.7953 0.0018
F ×1 at 0.1895 0.6200 0.8906
F ×1 at 0.8421 0.3437 0.7855
F ×1 at 0.4186 0.1778 0.6324
F ×1 at 0.9923 0.0179 0.8334
Volume 250.9 Å³ per formula unit, formation energy -5599 kJ/mol

* * *

## Relaxed crystal structure (±0.7 kcal/mol per atom)

### LaB4ClO8
Space group Cc (No. 9), 56 atoms in the conventional cell
Cell: a = 6.536 Å, b = 11.219 Å, c = 9.776 Å, β = 107.27 °
La ×4 at 0.1357 0.7092 0.9018
B ×4 at 0.2807 0.4129 0.7836
B ×4 at 0.9417 0.4503 0.8261
B ×4 at 0.0198 0.2472 0.7564
B ×4 at 0.6006 0.5386 0.8453
Cl ×4 at 0.9975 0.6743 0.5980
O ×4 at 0.8146 0.5415 0.8524
O ×4 at 0.2221 0.5861 0.1281
O ×4 at 0.1464 0.4880 0.8424
O ×4 at 0.2427 0.2868 0.8033
O ×4 at 0.0079 0.9317 0.8532
O ×4 at 0.9830 0.1409 0.8313
O ×4 at 0.0024 0.7745 0.1078
O ×4 at 0.8716 0.3391 0.7807
Volume 171.1 Å³ per formula unit, formation energy -817 kcal/mol